## Crystal structures (calculated, from a machine-learned potential, ±5 kJ/mol per atom)

BSn3
Space group Imm2 (No. 44), 8 atoms in the conventional cell
Cell: a = 3.838 Å, b = 10.396 Å, c = 4.389 Å
Sn ×4 at 0.0000 0.8118 0.1724; neighbours 1 B at 2.28 Å, 7 Sn at 3.19–3.38 Å
Sn ×2 at 0.0000 0.5000 0.2209; neighbours 2 B at 2.28 Å, 6 Sn at 3.25–3.38 Å
B ×2 at 0.5000 0.5000 0.9401; neighbours 4 Sn at 2.28 Å
Volume 87.5 Å³ per formula unit, formation energy 176 kJ/mol

TaB4
Space group Cmcm (No. 63), 40 atoms in the conventional cell
Cell: a = 5.235 Å, b = 9.348 Å, c = 6.744 Å
Ta ×4 at 0.5000 0.3215 0.7500; neighbours 16 B at 2.35–3.10 Å, 3 Ta at 3.03–3.15 Å
Ta ×4 at 0.0000 0.4848 0.7500; neighbours 14 B at 2.30–2.50 Å, 5 Ta at 3.03–3.38 Å
B ×16 at 0.1710 0.3343 0.0106; neighbours 4 B at 1.78–1.85 Å, 4 Ta at 2.35–2.50 Å
B ×8 at 0.6619 0.5000 0.0000; neighbours 3 B at 1.70–1.78 Å, 4 Ta at 2.45–2.52 Å
B ×8 at 0.3391 0.3589 0.2500; neighbours 3 B at 1.68–1.85 Å, 3 Ta at 2.30–3.10 Å
Volume 41.3 Å³ per formula unit, formation energy -81 kJ/mol